# Median bond lengths in relaxed crystals (calculated)

{"bond": "Al(III)–O", "neighbours": "4", "average length, median (Å)": "1.75", "average length, middle 80% (Å)": "1.73–1.79", "crystals": "348", "example": "Ba5Lu2Al2ZrO13"}
{"bond": "Al(III)–O", "neighbours": "5", "average length, median (Å)": "1.86", "average length, middle 80% (Å)": "1.83–1.88", "crystals": "26", "example": "NdAl11O18"}
{"bond": "Al(III)–O", "neighbours": "6", "average length, median (Å)": "1.91", "average length, middle 80% (Å)": "1.88–1.95", "crystals": "202", "example": "Al10Si2O19"}


Cd–Se: neighbours 4; average length, median 2.63 Å; average length, middle 80% 2.58–2.68 Å; crystals 100; example Na4Cd3Se5. Cd–Se: neighbours 6; average length, median 2.81 Å; average length, middle 80% 2.78–2.86 Å; crystals 14; example CdCu2Se2.


bond   neighbours  average length, median (Å)  average length, middle 80% (Å)  crystals  example
Ga–Se  3           2.33                        2.33–2.89                       6         GaSnSe2
Ga–Se  4           2.41                        2.38–2.43                       140       AgCuGa2Se4
Ga–Se  6           2.61                        2.56–2.66                       9         Mn2CrGa3Se8


bond      neighbours  average length, median (Å)  average length, middle 80% (Å)  crystals  example
Cd(II)–I  4           2.77                        2.76–2.79                       5         Ag2CdI4
Cd(II)–I  6           2.97                        2.97–2.97                       6         CdI2


Ag(I)–I: neighbours 4; average length, median 2.85 Å; average length, middle 80% 2.81–2.87 Å; crystals 15; example AgI. Ag(I)–I: neighbours 6; average length, median 2.96 Å; average length, middle 80% 2.94–2.98 Å; crystals 13; example Rb2AgScI6.


bond,neighbours,"average length, median (Å)","average length, middle 80% (Å)",crystals,example
Cd–O,3,2.29,2.14–2.41,10,Tl10Cd7Al24Si24O96
Cd–O,4,2.19,2.13–2.27,104,Cd3UO6
Cd–O,5,2.27,2.23–2.37,98,Cd5As4O20
Cd–O,6,2.29,2.21–2.35,447,Mg14CdCrO16
Cd–O,7,2.38,2.33–2.41,23,ZnCdB2O5
Cd–O,8,2.42,2.38–2.46,42,Cd3Pt30O40